## Crystal structure (computed, machine-learned potential, ±0.03 eV/atom)

### LiNbWO6
Space group Cc (No. 9), 36 atoms in the conventional cell
Cell: a = 10.190 Å, b = 10.421 Å, c = 7.219 Å, β = 132.60 °
Li ×4 at 0.7378 0.1585 0.4426; neighbours 2 O at 1.89–1.93 Å
Nb ×4 at 0.9790 0.5086 0.9788; neighbours 6 O at 1.81–2.26 Å
W ×4 at 0.7208 0.7544 0.4640; neighbours 6 O at 1.76–2.19 Å
O ×4 at 0.8254 0.6249 0.4107; neighbours 1 Nb at 1.89 Å, 1 W at 1.91 Å
O ×4 at 0.8155 0.6289 0.7612; neighbours 1 Nb at 1.81 Å, 1 W at 2.11 Å
O ×4 at 0.0024 0.8079 0.7562; neighbours 2 W at 1.76–2.19 Å
O ×4 at 0.6924 0.1343 0.1391; neighbours 1 W at 1.88 Å, 1 Li at 1.93 Å, 1 Nb at 2.09 Å
O ×4 at 0.6987 0.1302 0.7622; neighbours 1 W at 1.78 Å, 1 Nb at 2.26 Å
O ×4 at 0.5281 0.9372 0.7852; neighbours 1 Li at 1.89 Å, 2 Nb at 1.92–1.99 Å
Volume 141.1 Å³ per formula unit, formation energy −2.438 eV/atom